Crystal structures (computed, ±5 kJ/mol per atom)

### Sm3Ti
Space group I4/mmm (No. 139), 8 atoms in the conventional cell
Cell: a = 4.841 Å, c = 9.449 Å
Sm ×4 at 0.5000 0.0000 0.7500; neighbours 14 Sm at 3.38–4.84 Å, 4 Ti at 3.38 Å
Sm ×2 at 0.5000 0.5000 0.0000; neighbours 12 Sm at 3.38–4.84 Å, 4 Ti at 3.42 Å
Ti ×2 at 0.0000 0.0000 0.0000; neighbours 12 Sm at 3.38–3.42 Å
Volume 110.7 Å³ per formula unit, formation energy 78 kJ/mol

---

### YbRu3B2
Space group P6/mmm (No. 191), 6 atoms in the conventional cell
Cell: a = 5.447 Å, c = 2.996 Å
Yb ×1 at 0.0000 0.0000 0.0000; neighbours 2 Yb at 3.00 Å, 12 Ru at 3.11 Å, 6 B at 3.15 Å
B ×2 at 0.6667 0.3333 0.0000; neighbours 6 Ru at 2.17 Å, 3 Yb at 3.15 Å
Ru ×3 at 0.0000 0.5000 0.5000; neighbours 4 B at 2.17 Å, 6 Ru at 2.72–3.00 Å, 4 Yb at 3.11 Å
Volume 77.0 Å³ per formula unit, formation energy −188 kJ/mol

---

### FeWClO4
Space group P4/nmm (No. 129), 14 atoms in the conventional cell, origin choice 2
Cell: a = 6.682 Å, c = 5.237 Å
Fe ×2 at 0.2500 0.2500 0.7239; neighbours 4 O at 1.95 Å, 2 Cl at 2.22–3.01 Å
W ×2 at 0.7500 0.2500 0.0000; neighbours 4 O at 1.77 Å
Cl ×2 at 0.2500 0.2500 0.2993; neighbours 2 Fe at 2.22–3.01 Å
O ×8 at 0.7500 0.0356 0.1992; neighbours 1 W at 1.77 Å, 1 Fe at 1.95 Å
Volume 116.9 Å³ per formula unit, formation energy −1238 kJ/mol

---

### ZnMnS2
Space group P3m1 (No. 156), 4 atoms in the conventional cell
Cell: a = 3.882 Å, c = 6.400 Å
Mn ×1 at 0.3333 0.6667 0.4976; neighbours 4 S at 2.40–2.43 Å
Zn ×1 at 0.0000 0.0000 0.9994; neighbours 4 S at 2.34–2.36 Å
S ×1 at 0.3333 0.6667 0.1173; neighbours 3 Zn at 2.36 Å, 1 Mn at 2.43 Å
S ×1 at 0.0000 0.0000 0.6336; neighbours 1 Zn at 2.34 Å, 3 Mn at 2.40 Å
Volume 83.5 Å³ per formula unit, formation energy −414 kJ/mol

---

Crystal structure (±0.03 eV per atom)

Dy2ZrS5
Space group Pnma (No. 62), 32 atoms in the conventional cell
Cell: a = 11.438 Å, b = 7.720 Å, c = 7.204 Å
Dy ×8 at 0.1786 0.9977 0.0244
Zr ×4 at 0.0068 0.2500 0.5771
S ×8 at 0.9065 0.4620 0.3369
S ×4 at 0.1825 0.2500 0.3324
S ×4 at 0.0030 0.2500 0.9501
S ×4 at 0.7905 0.2500 0.6894
Volume 159.0 Å³ per formula unit, formation energy -17.51 eV per formula unit